## LiTi3O6 polymorphs (calculated, ±7 meV/atom)

a) Fddd, 104.7 Å³ per formula unit, energy above the lowest 19 meV/atom; a = 5.522 Å, b = 9.176 Å, c = 16.529 Å
   Li: 4 O at 1.91 Å
   Ti: 6 O at 1.95–2.01 Å
   O: 0 to 1 Li at 1.91 Å, 3 Ti at 1.95–2.01 Å

b) Cm, 101.6 Å³ per formula unit, energy above the lowest 0 meV/atom; a = 14.045 Å, b = 2.929 Å, c = 4.942 Å, β = 92.4 °
   Li: 4 O at 1.83–2.06 Å
   Ti: 6 O at 1.88–2.08 Å
   O: 3 Ti at 1.88–2.08 Å, 0 to 2 Li at 1.83–2.06 Å